## Relaxed crystal structure (computed, ±0.7 kcal/mol per atom)

### Tl2Ba2Ca3Mn4O12
Space group C2/m (No. 12), 46 atoms in the conventional cell
Cell: a = 42.954 Å, b = 3.856 Å, c = 3.871 Å, β = 94.59 °
Ba ×4 at 0.3366 0.5000 0.3533
Ca ×4 at 0.4226 0.5000 0.4305
Ca ×2 at 0.5000 0.5000 0.5000
Mn ×4 at 0.4644 0.0000 0.9682
Mn ×4 at 0.1167 0.5000 0.1048
Tl ×4 at 0.2757 0.0000 0.7794
O ×4 at 0.1092 0.5000 0.5987
O ×4 at 0.4634 0.0000 0.4673
O ×4 at 0.2773 0.5000 0.1158
O ×4 at 0.0365 0.0000 0.0327
O ×4 at 0.3911 0.5000 0.9028
O ×4 at 0.1625 0.5000 0.1481
Volume 319.6 Å³ per formula unit, formation energy -1193 kcal/mol